Relaxed crystal structure (calculated, machine-learned potential, ±0.03 eV/atom)

### Li3MnVP3O12
Space group P2_1 (No. 4), 80 atoms in the conventional cell
Cell: a = 8.454 Å, b = 8.552 Å, c = 12.057 Å, β = 91.61 °
Li ×2; neighbours 4 O at 1.92–2.08 Å
Li ×2; neighbours 4 O at 1.95–2.02 Å
Li ×2; neighbours 4 O at 1.92–1.98 Å
Li ×2; neighbours 4 O at 1.92–2.10 Å
Li ×2; neighbours 4 O at 1.96–2.11 Å
Li ×2; neighbours 4 O at 1.92–2.04 Å
Mn ×2; neighbours 6 O at 1.85–2.18 Å
Mn ×2; neighbours 6 O at 1.87–2.47 Å
V ×2; neighbours 6 O at 1.91–2.13 Å
V ×2; neighbours 6 O at 1.90–2.06 Å
P ×2; neighbours 4 O at 1.52–1.54 Å
P ×2; neighbours 4 O at 1.51–1.55 Å
P ×2; neighbours 4 O at 1.49–1.55 Å
P ×2; neighbours 4 O at 1.51–1.54 Å
P ×2; neighbours 4 O at 1.50–1.56 Å
P ×2; neighbours 4 O at 1.52–1.56 Å
O ×2; neighbours 1 P at 1.54 Å, 1 Li at 1.92 Å, 1 V at 1.97 Å
O ×2; neighbours 1 P at 1.54 Å, 1 Li at 1.95 Å, 1 V at 1.98 Å
O ×2; neighbours 1 P at 1.54 Å, 1 Li at 1.97 Å, 1 V at 1.99 Å
O ×2; neighbours 1 P at 1.54 Å, 1 V at 1.97 Å, 1 Li at 2.02 Å
O ×2; neighbours 1 P at 1.52 Å, 1 V at 1.91 Å
O ×2; neighbours 1 P at 1.51 Å, 1 V at 1.90 Å
O ×2; neighbours 1 P at 1.54 Å, 1 Li at 1.92 Å, 1 V at 2.04 Å
O ×2; neighbours 1 P at 1.55 Å, 2 Li at 1.95–2.10 Å, 1 V at 2.03 Å
O ×2; neighbours 1 P at 1.54 Å, 2 Li at 1.98–2.11 Å, 1 V at 2.06 Å
O ×2; neighbours 1 P at 1.52 Å, 1 Li at 1.92 Å, 1 V at 2.01 Å
O ×2; neighbours 1 P at 1.49 Å, 1 V at 1.97 Å
O ×2; neighbours 1 P at 1.55 Å, 2 Li at 1.96–2.08 Å, 1 V at 2.13 Å
O ×2; neighbours 1 P at 1.53 Å, 1 Li at 1.95 Å, 1 Mn at 1.95 Å
O ×2; neighbours 1 P at 1.54 Å, 1 Mn at 1.92 Å, 1 Li at 2.00 Å
O ×2; neighbours 1 P at 1.54 Å, 1 Mn at 1.99 Å, 1 Li at 2.02 Å
O ×2; neighbours 1 P at 1.55 Å, 1 Mn at 1.96 Å, 1 Li at 2.01 Å
O ×2; neighbours 1 P at 1.53 Å, 1 Mn at 1.87 Å
O ×2; neighbours 1 P at 1.52 Å, 1 Mn at 1.85 Å
O ×2; neighbours 1 P at 1.56 Å, 1 Mn at 1.93 Å, 2 Li at 2.03 Å
O ×2; neighbours 1 P at 1.56 Å, 1 Li at 1.94 Å, 1 Mn at 1.97 Å
O ×2; neighbours 1 P at 1.52 Å, 2 Li at 1.95–2.01 Å, 1 Mn at 2.18 Å
O ×2; neighbours 1 P at 1.51 Å, 1 Li at 1.92 Å, 1 Mn at 2.10 Å
O ×2; neighbours 1 P at 1.50 Å, 1 Mn at 2.04 Å
O ×2; neighbours 1 P at 1.53 Å, 2 Li at 1.96 Å, 1 Mn at 2.47 Å
Volume 217.9 Å³ per formula unit, formation energy -2.564 eV/atom

Relaxed crystal structure (±3 kJ/mol per atom)

Li6MnV3P6O24
Space group P-1 (No. 2), 80 atoms in the conventional cell
Cell: a = 8.430 Å, b = 8.476 Å, c = 12.508 Å, α = 105.88 °, β = 106.17 °, γ = 94.79 °
Li ×2 at 0.0230 0.9556 0.1253; neighbours 5 O at 2.18–2.45 Å
Li ×2 at 0.0077 0.9578 0.6266; neighbours 4 O at 2.06–2.37 Å
Li ×2 at 0.7166 0.2894 0.3793; neighbours 6 O at 2.05–2.39 Å
Li ×2 at 0.4885 0.4736 0.2594; neighbours 5 O at 2.07–2.30 Å
Li ×2 at 0.7020 0.2914 0.8703; neighbours 6 O at 2.01–2.46 Å
Li ×1 at 0.5000 0.5000 0.5000; neighbours 6 O at 2.16–2.41 Å
Li ×1 at 0.5000 0.5000 0.0000; neighbours 4 O at 2.11–2.16 Å
Mn ×2 at 0.9488 0.6274 0.6872; neighbours 6 O at 1.91–2.27 Å
V ×2 at 0.9426 0.6240 0.1836; neighbours 6 O at 1.93–2.13 Å
V ×2 at 0.6205 0.9444 0.4321; neighbours 6 O at 1.94–2.08 Å
V ×2 at 0.3782 0.0532 0.0677; neighbours 6 O at 1.93–2.10 Å
P ×2 at 0.7084 0.2933 0.1243; neighbours 4 O at 1.53–1.54 Å
P ×2 at 0.8598 0.6621 0.4356; neighbours 4 O at 1.50–1.56 Å
P ×2 at 0.6643 0.8679 0.1834; neighbours 4 O at 1.50–1.57 Å
P ×2 at 0.7122 0.2924 0.6249; neighbours 4 O at 1.53 Å
P ×2 at 0.8653 0.6615 0.9308; neighbours 4 O at 1.50–1.58 Å
P ×2 at 0.6662 0.8744 0.6867; neighbours 4 O at 1.51–1.56 Å
O ×2 at 0.9909 0.6656 0.0481; neighbours 1 P at 1.54 Å, 1 V at 1.96 Å, 2 Li at 2.34–2.46 Å
O ×2 at 0.9464 0.6140 0.3400; neighbours 1 P at 1.55 Å, 1 V at 1.97 Å, 1 Mn at 2.27 Å
O ×2 at 0.7384 0.1784 0.0170; neighbours 1 P at 1.53 Å, 1 V at 1.98 Å, 1 Li at 2.25 Å
O ×2 at 0.9898 0.6657 0.5526; neighbours 1 P at 1.56 Å, 1 Mn at 1.91 Å, 2 Li at 2.34–2.37 Å
O ×2 at 0.8209 0.2720 0.2383; neighbours 1 P at 1.54 Å, 1 Mn at 1.91 Å, 1 Li at 2.16 Å
O ×2 at 0.8483 0.8446 0.1955; neighbours 1 P at 1.55 Å, 1 V at 2.08 Å, 2 Li at 2.18–2.31 Å
O ×2 at 0.7321 0.4709 0.1153; neighbours 1 P at 1.54 Å, 1 V at 1.93 Å, 1 Li at 2.16 Å
O ×2 at 0.8345 0.8454 0.4557; neighbours 1 P at 1.55 Å, 1 V at 2.03 Å, 1 Li at 2.13 Å
O ×2 at 0.9584 0.6015 0.8373; neighbours 1 P at 1.58 Å, 1 Mn at 1.93 Å, 1 V at 2.13 Å
O ×2 at 0.7366 0.1790 0.5144; neighbours 1 P at 1.53 Å, 1 V at 1.99 Å, 1 Li at 2.12 Å
O ×2 at 0.8238 0.2625 0.7348; neighbours 1 P at 1.53 Å, 1 V at 1.97 Å, 1 Li at 2.18 Å
O ×2 at 0.8519 0.8604 0.7026; neighbours 1 P at 1.54 Å, 2 Li at 2.06–2.19 Å, 1 Mn at 2.18 Å
O ×2 at 0.7034 0.5369 0.4025; neighbours 1 P at 1.50 Å, 3 Li at 2.05–2.41 Å
O ×2 at 0.6038 0.9584 0.0894; neighbours 1 P at 1.57 Å, 2 V at 1.99–2.10 Å
O ×2 at 0.6701 0.9930 0.3005; neighbours 1 P at 1.54 Å, 1 V at 1.94 Å, 1 Li at 2.39 Å
O ×2 at 0.5284 0.2646 0.1298; neighbours 1 P at 1.54 Å, 1 V at 1.93 Å, 1 Li at 2.17 Å
O ×2 at 0.7415 0.4724 0.6205; neighbours 1 P at 1.54 Å, 1 Mn at 1.92 Å, 1 Li at 2.24 Å
O ×2 at 0.5428 0.7097 0.1479; neighbours 1 P at 1.50 Å, 2 Li at 2.01–2.11 Å
O ×2 at 0.8408 0.8439 0.9439; neighbours 1 P at 1.55 Å, 1 V at 2.09 Å, 2 Li at 2.25–2.45 Å
O ×2 at 0.7060 0.5395 0.8933; neighbours 1 P at 1.50 Å, 2 Li at 2.04–2.11 Å
O ×2 at 0.6006 0.9572 0.5894; neighbours 1 P at 1.56 Å, 2 V at 2.00–2.08 Å
O ×2 at 0.4491 0.2881 0.3446; neighbours 1 P at 1.51 Å, 3 Li at 2.16 Å
O ×2 at 0.6636 0.0011 0.8011; neighbours 1 P at 1.54 Å, 1 V at 1.93 Å, 1 Li at 2.34 Å
O ×2 at 0.5308 0.2675 0.6286; neighbours 1 P at 1.54 Å, 1 V at 1.94 Å, 1 Li at 2.30 Å
Volume 406.6 Å³ per formula unit, formation energy -9960 kJ/mol